Crystal structures (calculated, ±5 kJ/mol per atom)

### MgZnNiMnTi4O12
Space group P1 (No. 1), 20 atoms in the conventional cell
Cell: a = 5.058 Å, b = 5.473 Å, c = 8.766 Å, α = 105.39 °, β = 90.04 °, γ = 117.48 °
Mg ×1 at 0.5331 0.0634 0.1808
Ti ×1 at 0.7136 0.4381 0.5716
Ti ×1 at 0.2231 0.4348 0.0738
Ti ×1 at 0.7848 0.5641 0.9311
Ti ×1 at 0.2786 0.5632 0.4235
Mn ×1 at 0.4604 0.9209 0.8192
Zn ×1 at 0.0401 0.0824 0.6773
Ni ×1 at 0.9736 0.9462 0.3246
O ×1 at 0.5099 0.7377 0.2805
O ×1 at 0.9939 0.7350 0.7808
O ×1 at 0.0344 0.7354 0.4718
O ×1 at 0.5409 0.7375 0.9818
O ×1 at 0.0662 0.7393 0.1152
O ×1 at 0.5623 0.7334 0.6060
O ×1 at 0.9932 0.2582 0.2185
O ×1 at 0.4926 0.2647 0.7187
O ×1 at 0.4657 0.2619 0.0277
O ×1 at 0.9588 0.2606 0.5223
O ×1 at 0.4313 0.2555 0.3867
O ×1 at 0.9434 0.2678 0.8880
Volume 205.4 Å³ per formula unit, formation energy -5462 kJ/mol

### MgZnNiMnTi4O12
Space group R3 (No. 146), 60 atoms in the conventional cell
Cell: a = 5.057 Å, c = 27.816 Å
Mg ×3 at 0.3333 0.6667 0.5934
Ti ×3 at 0.3333 0.6667 0.4900
Ti ×3 at 0.6667 0.3333 0.6554
Ti ×3 at 0.3333 0.6667 0.3423
Ti ×3 at 0.6667 0.3333 0.5121
Mn ×3 at 0.6667 0.3333 0.4037
Zn ×3 at 0.0000 0.0000 0.4311
Ni ×3 at 0.0000 0.0000 0.5742
O ×9 at 0.6311 0.9818 0.5401
O ×9 at 0.2855 0.3163 0.3718
O ×9 at 0.3166 0.0198 0.6258
O ×9 at 0.9832 0.3542 0.4613
Volume 205.4 Å³ per formula unit, formation energy -5463 kJ/mol

### MgNiMnV4O12
Space group P1 (No. 1), 19 atoms in the conventional cell
Cell: a = 5.549 Å, b = 6.814 Å, c = 6.979 Å, α = 78.41 °, β = 73.31 °, γ = 70.33 °
Mg ×1 at 0.2188 0.7358 0.2776
Mn ×1 at 0.2508 0.0960 0.9083
V ×1 at 0.2290 0.1757 0.3935
V ×1 at 0.7055 0.3773 0.2095
V ×1 at 0.2792 0.6292 0.7902
V ×1 at 0.7256 0.8479 0.6095
Ni ×1 at 0.7500 0.9167 0.0822
O ×1 at 0.3441 0.0020 0.2050
O ×1 at 0.3410 0.0423 0.6032
O ×1 at 0.8323 0.2112 0.0321
O ×1 at 0.3625 0.4055 0.3129
O ×1 at 0.2585 0.3952 0.8975
O ×1 at 0.8852 0.2887 0.3978
O ×1 at 0.1117 0.7116 0.5971
O ×1 at 0.6904 0.6255 0.1247
O ×1 at 0.6070 0.6099 0.6920
O ×1 at 0.1561 0.7961 0.9841
O ×1 at 0.8267 0.8810 0.3464
O ×1 at 0.6756 0.9745 0.8141
Volume 236.4 Å³ per formula unit, formation energy -4228 kJ/mol

### Mg2Ni3MnS8
Space group R-3m (No. 166), 42 atoms in the conventional cell
Cell: a = 7.018 Å, c = 17.348 Å
Mg ×6 at 0.6667 0.3333 0.2021
Mn ×3 at 0.3333 0.6667 0.1667
Ni ×9 at 0.6667 0.8333 0.3333
S ×18 at 0.0355 0.5178 0.2531
S ×6 at 0.0000 0.0000 0.2693
Volume 246.7 Å³ per formula unit, formation energy -983 kJ/mol

### Mg2NiMn3S8
Space group R-3m (No. 166), 42 atoms in the conventional cell
Cell: a = 7.195 Å, c = 17.490 Å
Mg ×6 at 0.3333 0.6667 0.5471
Mn ×9 at 0.1667 0.3333 0.3333
Ni ×3 at 0.3333 0.6667 0.1667
S ×6 at 0.3333 0.6667 0.4086
S ×18 at 0.1844 0.3689 0.0786
Volume 261.3 Å³ per formula unit, formation energy -1245 kJ/mol

### MgMnNi2Sb2
Space group R3m (No. 160), 18 atoms in the conventional cell
Cell: a = 4.340 Å, c = 21.366 Å
Mg ×3 at 0.6667 0.3333 0.3319
Mn ×3 at 0.3333 0.6667 0.1680
Ni ×3 at 0.0000 0.0000 0.2480
Ni ×3 at 0.6667 0.3333 0.0846
Sb ×3 at 0.6667 0.3333 0.2062
Sb ×3 at 0.3333 0.6667 0.0446
Volume 116.2 Å³ per formula unit, formation energy -28 kJ/mol